## Crystal structures (calculated, ±0.05 eV per atom)

### K3NO4
Space group Pnma (No. 62), 32 atoms in the conventional cell
Cell: a = 10.787 Å, b = 7.874 Å, c = 5.647 Å
K ×8 at 0.6433 0.4922 0.6778; neighbours 8 O at 2.69–3.14 Å
K ×4 at 0.4310 0.7500 0.8728; neighbours 7 O at 2.52–3.40 Å
N ×4 at 0.6161 0.7500 0.2869; neighbours 4 O at 1.38 Å
O ×8 at 0.1079 0.6054 0.3516; neighbours 1 N at 1.38 Å, 6 K at 2.71–3.14 Å
O ×4 at 0.2275 0.7500 0.0923; neighbours 1 N at 1.38 Å, 5 K at 2.52–2.70 Å
O ×4 at 0.5199 0.7500 0.4498; neighbours 1 N at 1.39 Å, 6 K at 2.57–3.40 Å
Volume 119.9 Å³ per formula unit, formation energy -9.61 eV per formula unit

### Mn3GeC
Space group I4/mcm (No. 140), 20 atoms in the conventional cell
Cell: a = 5.305 Å, c = 8.127 Å
Mn ×8 at 0.1849 0.3151 0.5000; neighbours 2 C at 1.94 Å, 4 Ge at 2.46–3.12 Å, 9 Mn at 2.74–2.81 Å
Mn ×4 at 0.0000 0.0000 0.2500; neighbours 2 C at 2.03 Å, 4 Ge at 2.65 Å, 8 Mn at 2.81 Å
Ge ×4 at 0.5000 0.0000 0.2500; neighbours 12 Mn at 2.46–3.12 Å
C ×4 at 0.5000 0.5000 0.5000; neighbours 6 Mn at 1.94–2.03 Å
Volume 57.2 Å³ per formula unit, formation energy -0.53 eV per formula unit

### SiO2
Space group Pm (No. 6), 72 atoms in the conventional cell
Cell: a = 12.425 Å, b = 8.265 Å, c = 12.432 Å, β = 110.30 °
Si ×2 at 0.3736 0.6877 0.2300; neighbours 4 O at 1.60 Å
Si ×2 at 0.7519 0.3127 0.6146; neighbours 4 O at 1.60 Å
Si ×2 at 0.3761 0.8148 0.9925; neighbours 4 O at 1.60 Å
Si ×2 at 0.9852 0.8143 0.6210; neighbours 4 O at 1.60 Å
Si ×2 at 0.2497 0.8126 0.3878; neighbours 4 O at 1.60 Å
Si ×2 at 0.6195 0.6877 0.0011; neighbours 4 O at 1.60 Å
Si ×2 at 0.6262 0.1861 0.7708; neighbours 4 O at 1.60 Å
Si ×2 at 0.0160 0.6884 0.3906; neighbours 4 O at 1.60 Å
Si ×2 at 0.3858 0.3127 0.6309; neighbours 4 O at 1.60 Å
Si ×2 at 0.2198 0.3135 0.7627; neighbours 4 O at 1.60 Å
Si ×2 at 0.6143 0.1878 0.3667; neighbours 4 O at 1.60 Å
Si ×2 at 0.7823 0.1899 0.2321; neighbours 4 O at 1.60 Å
O ×2 at 0.1157 0.7810 0.3614; neighbours 2 Si at 1.60 Å
O ×2 at 0.4994 0.7056 0.3260; neighbours 2 Si at 1.60 Å
O ×2 at 0.3005 0.7515 0.6943; neighbours 2 Si at 1.61 Å
O ×2 at 0.5019 0.2088 0.6730; neighbours 2 Si at 1.60 Å
O ×2 at 0.1037 0.2096 0.7262; neighbours 2 Si at 1.60 Å
O ×2 at 0.0029 0.2332 0.5033; neighbours 2 Si at 1.60 Å
O ×2 at 0.2865 0.2985 0.8983; neighbours 2 Si at 1.60 Å
O ×1 at 0.3470 0.5000 0.2006; neighbours 2 Si at 1.60 Å
O ×2 at 0.2793 0.7635 0.2765; neighbours 2 Si at 1.60 Å
O ×2 at 0.6366 0.2977 0.8796; neighbours 2 Si at 1.60 Å
O ×2 at 0.7244 0.7617 0.7213; neighbours 2 Si at 1.60 Å
O ×1 at 0.0479 0.5000 0.4128; neighbours 2 Si at 1.61 Å
O ×1 at 0.6102 0.5000 0.0306; neighbours 2 Si at 1.61 Å
O ×2 at 0.6944 0.7575 0.2953; neighbours 2 Si at 1.61 Å
O ×1 at 0.1878 0.5000 0.7302; neighbours 2 Si at 1.61 Å
O ×2 at 0.8984 0.2922 0.2842; neighbours 2 Si at 1.60 Å
O ×2 at 0.3672 0.7833 0.1160; neighbours 2 Si at 1.60 Å
O ×1 at 0.6426 0.0000 0.8101; neighbours 2 Si at 1.61 Å
O ×1 at 0.5807 0.0000 0.3424; neighbours 2 Si at 1.61 Å
O ×1 at 0.2787 0.0000 0.4185; neighbours 2 Si at 1.61 Å
O ×1 at 0.9453 0.0000 0.6154; neighbours 2 Si at 1.61 Å
O ×1 at 0.3452 0.0000 0.9564; neighbours 2 Si at 1.60 Å
O ×2 at 0.8871 0.2975 0.6390; neighbours 2 Si at 1.61 Å
O ×2 at 0.6810 0.7862 0.5009; neighbours 2 Si at 1.60 Å
O ×1 at 0.8107 0.0000 0.2516; neighbours 2 Si at 1.61 Å
O ×2 at 0.5045 0.2205 0.9971; neighbours 2 Si at 1.60 Å
O ×1 at 0.4161 0.5000 0.6630; neighbours 2 Si at 1.61 Å
O ×2 at 0.3261 0.2955 0.4947; neighbours 2 Si at 1.60 Å
O ×1 at 0.7154 0.5000 0.5975; neighbours 2 Si at 1.61 Å
O ×2 at 0.7268 0.7705 0.0977; neighbours 2 Si at 1.60 Å
Volume 49.9 Å³ per formula unit, formation energy -9.49 eV per formula unit